# Polymorphs of Na3GaHfSiP2O12 (computed, ±7 meV/atom)

a) Cc, 250.6 Å³ per formula unit, relative energy 0 meV/atom; a = 15.480 Å, b = 8.753 Å, c = 9.141 Å, β = 126.0 °
   Na: 6 to 8 O at 2.29–3.00 Å
   Hf: 6 O at 2.00–2.13 Å
   Ga: 5 O at 1.80–2.07 Å
   Si: 4 O at 1.61 Å
   P: 4 O at 1.51–1.56 Å
   O: 0 to 1 Si at 1.61 Å, 0 to 1 Ga at 1.80–2.07 Å, 1 to 3 Na at 2.29–3.00 Å, 0 to 1 P at 1.51–1.56 Å, 0 to 1 Hf at 2.00–2.13 Å
b) Cc, 245.7 Å³ per formula unit, relative energy 6 meV/atom; a = 15.320 Å, b = 8.835 Å, c = 21.781 Å, β = 90.1 °
   Na: 6 to 8 O at 2.28–2.91 Å
   Hf: 6 O at 1.96–2.15 Å
   Ga: 6 O at 1.89–2.21 Å
   Si: 4 O at 1.61–1.66 Å
   P: 4 O at 1.51–1.56 Å
   O: 0 to 1 P at 1.51–1.56 Å, 0 to 1 Ga at 1.89–2.21 Å, 0 to 3 Na at 2.28–2.91 Å, 0 to 1 Si at 1.61–1.66 Å, 0 to 1 Hf at 1.96–2.15 Å